# Median bond lengths in relaxed crystals (calculated)

bond,neighbours,"average length, median (Å)","average length, middle 80% (Å)",crystals,example
Ti–N,3,1.90,1.88–2.07,5,Ca3TiN3
Ti–N,4,1.95,1.93–2.05,23,Ca7TiN6
Ti–N,5,2.03,1.94–2.09,7,ScTi9N9
Ti–N,6,2.11,2.05–2.16,32,K2TiN2

---

# Crystal structures of NaTiS2 (±7 meV/atom)

1) P6_3/mmc, 85.1 Å³ per formula unit, energy above the lowest 291 meV/atom; a = 3.501 Å, c = 16.031 Å
   Na (0.333, 0.667, 0.750): 2 S at 2.60 Å
   Ti (0.000, 0.000, 0.500): 6 S at 2.46 Å
   S (0.333, 0.667, 0.912): 3 Ti at 2.46 Å, 1 Na at 2.60 Å

2) R3m, 72.2 Å³ per formula unit, energy above the lowest 21 meV/atom; a = 3.511 Å, c = 20.285 Å
   Na (0.000, 0.000, 0.834): 6 S at 2.79–2.84 Å
   Ti (0.333, 0.667, 0.669): 6 S at 2.48 Å
   S (0.667, 0.333, 0.739): 3 Ti at 2.48 Å, 3 Na at 2.79 Å
   S (0.667, 0.333, 0.932): 3 Ti at 2.48 Å, 3 Na at 2.84 Å

3) P-3m1, 71.9 Å³ per formula unit, energy above the lowest 13 meV/atom; a = 3.508 Å, c = 6.745 Å
   Na (0.000, 0.000, 0.500): 6 S at 2.80 Å
   Ti (0.000, 0.000, 0.000): 6 S at 2.48 Å
   S (0.333, 0.667, 0.787): 3 Ti at 2.48 Å, 3 Na at 2.80 Å

4) R-3m, 71.5 Å³ per formula unit, energy above the lowest 0 meV/atom; a = 3.534 Å, c = 19.834 Å
   Na (0.333, 0.667, 0.167): 6 S at 2.78 Å
   Ti (0.667, 0.333, 0.333): 6 S at 2.48 Å
   S (0.667, 0.333, 0.071): 3 Ti at 2.48 Å, 3 Na at 2.78 Å

---

# Crystal structures of Na4TiO4 (±6 kJ/mol)

a) P-1, 125.1 Å³ per formula unit, relative energy 0.0 kJ/mol
   Na: 4 to 5 O at 2.29–2.52 Å
   Ti: 4 O at 1.81–1.83 Å
   O: 1 Ti at 1.81–1.83 Å, 3 to 5 Na at 2.29–2.52 Å

b) Cmcm, 125.1 Å³ per formula unit, relative energy 41.9 kJ/mol
   Na: 4 O at 2.23–2.47 Å
   Ti: 4 O at 1.82–1.84 Å
   O: 1 Ti at 1.82–1.84 Å, 4 Na at 2.23–2.47 Å

---

# Crystal structures of Na3Ti (±0.6 kcal/mol)

1) P6_3/mmc, 122.2 Å³ per formula unit, relative energy 0.1 kcal/mol; a = 7.003 Å, c = 5.754 Å
   Na (0.344, 0.172, 0.750): 8 Na at 3.39–3.61 Å, 4 Ti at 3.48–3.50 Å
   Ti (0.667, 0.333, 0.250): 12 Na at 3.48–3.50 Å
2) Pm-3m, 120.3 Å³ per formula unit, relative energy 0.0 kcal/mol; a = 4.937 Å
   Na (0.000, 0.500, 0.500): 8 Na at 3.49 Å, 4 Ti at 3.49 Å
   Ti (0.000, 0.000, 0.000): 12 Na at 3.49 Å

---

# Crystal structures of Na4Ti5O12 (±3 kcal/mol)

A) P-1, 243.2 Å³ per formula unit, relative energy 0.0 kcal/mol; a = 5.884 Å, b = 6.325 Å, c = 13.223 Å, α = 95.9 °, β = 96.4 °, γ = 90.0 °
   Na: 5 to 8 O at 2.27–3.02 Å
   Ti: 6 O at 1.71–2.35 Å
   O: 1 to 3 Ti at 1.71–2.35 Å, 1 to 4 Na at 2.27–3.02 Å
B) C2/c, 248.3 Å³ per formula unit, relative energy 20.5 kcal/mol; a = 8.591 Å, b = 8.678 Å, c = 13.801 Å, β = 105.2 °
   Na: 4 to 6 O at 2.15–2.49 Å
   Ti: 6 O at 1.82–2.15 Å
   O: 2 to 3 Ti at 1.82–2.15 Å, 1 to 2 Na at 2.15–2.49 Å

---

# Crystal structures of Na3MgTiP3O12 (±7 meV/atom)

A) Cc, 234.8 Å³ per formula unit, energy above the lowest 0 meV/atom; a = 15.119 Å, b = 8.733 Å, c = 8.674 Å, β = 124.9 °
   Na: 6 to 9 O at 2.30–3.02 Å
   Mg: 6 O at 1.93–2.12 Å
   Ti: 6 O at 1.84–2.09 Å
   P: 4 O at 1.49–1.59 Å
   O: 1 P at 1.49–1.59 Å, 0 to 1 Mg at 1.93–2.12 Å, 1 to 3 Na at 2.30–3.02 Å, 0 to 1 Ti at 1.84–2.09 Å
B) Cc, 235.1 Å³ per formula unit, energy above the lowest 1 meV/atom; a = 15.141 Å, b = 8.738 Å, c = 21.321 Å, β = 90.4 °
   Na: 6 to 9 O at 2.29–3.05 Å
   Mg: 6 O at 1.91–2.11 Å
   Ti: 6 O at 1.82–2.11 Å
   P: 4 O at 1.47–1.60 Å
   O: 1 P at 1.47–1.60 Å, 0 to 1 Mg at 1.91–2.11 Å, 0 to 3 Na at 2.29–3.05 Å, 0 to 1 Ti at 1.82–2.11 Å

---

# Crystal structures of NaMg6TiO8 (±2 kcal/mol)

1) P4/mmm, 153.2 Å³ per formula unit, energy above the lowest 0.6 kcal/mol; a = 4.257 Å, c = 8.456 Å
   Na: 6 O at 2.13–2.29 Å
   Mg: 6 O at 2.01–2.22 Å
   Ti: 6 O at 1.94–2.13 Å
   O: 0 to 2 Ti at 1.94–2.13 Å, 4 to 6 Mg at 2.01–2.22 Å, 0 to 2 Na at 2.13–2.29 Å
2) P4/mmm, 151.2 Å³ per formula unit, energy above the lowest 0.0 kcal/mol; a = 4.203 Å, c = 8.560 Å
   Na: 6 O at 2.10–2.26 Å
   Mg: 6 O at 2.02–2.18 Å
   Ti: 6 O at 2.10 Å
   O: 2 to 6 Mg at 2.02–2.18 Å, 0 to 2 Ti at 2.10 Å, 0 to 2 Na at 2.10–2.26 Å

---

# Crystal structures of NaMg6Ti (±1.2 kcal/mol)

A) P4/mmm, 181.2 Å³ per formula unit, energy above the lowest 0.2 kcal/mol; a = 6.397 Å, c = 4.428 Å
   Na (0.000, 0.000, 0.500): 12 Mg at 3.20–3.26 Å
   Mg (0.000, 0.500, 0.500): 8 Mg at 3.17 Å, 2 Ti at 3.20 Å, 2 Na at 3.20 Å
   Mg (0.735, 0.735, 0.000): 8 Mg at 3.01–3.39 Å, 2 Ti at 3.07 Å, 2 Na at 3.26 Å
   Ti (0.500, 0.500, 0.500): 12 Mg at 3.07–3.20 Å
B) P-6m2, 179.4 Å³ per formula unit, energy above the lowest 0.0 kcal/mol; a = 6.393 Å, c = 5.068 Å
   Na (0.667, 0.333, 0.500): 12 Mg at 3.16–3.20 Å
   Mg (0.497, 0.993, 0.000): 8 Mg at 3.13–3.26 Å, 2 Na at 3.16 Å, 2 Ti at 3.20 Å
   Mg (0.160, 0.321, 0.500): 8 Mg at 3.08–3.32 Å, 2 Ti at 3.09 Å, 2 Na at 3.20 Å
   Ti (0.000, 0.000, 0.000): 12 Mg at 3.09–3.20 Å

---

# Crystal structures of NaTiPO5 (±7 meV/atom)

A) P2_1/c, 89.5 Å³ per formula unit, energy above the lowest 0 meV/atom; a = 6.560 Å, b = 8.459 Å, c = 7.133 Å, β = 115.2 °
   Na: 7 O at 2.22–2.93 Å
   Ti: 6 O at 1.69–2.08 Å
   P: 4 O at 1.53 Å
   O: 1 to 2 Ti at 1.69–2.08 Å, 1 to 2 Na at 2.22–2.93 Å, 0 to 1 P at 1.53 Å
B) Pna2_1, 103.1 Å³ per formula unit, energy above the lowest 24 meV/atom; a = 12.534 Å, b = 6.245 Å, c = 10.540 Å
   Na: 5 to 7 O at 2.35–2.81 Å
   Ti: 6 O at 1.71–2.24 Å
   P: 4 O at 1.52–1.55 Å
   O: 0 to 1 P at 1.52–1.55 Å, 1 to 2 Ti at 1.71–2.24 Å, 0 to 2 Na at 2.35–2.81 Å
C) P2_1, 103.5 Å³ per formula unit, energy above the lowest 27 meV/atom; a = 8.677 Å, b = 10.459 Å, c = 9.124 Å, β = 90.0 °
   Na: 4 to 7 O at 2.32–3.05 Å
   Ti: 6 O at 1.79–2.13 Å
   P: 4 O at 1.52–1.54 Å
   O: 0 to 1 P at 1.52–1.54 Å, 1 to 2 Ti at 1.79–2.13 Å, 0 to 2 Na at 2.32–3.05 Å
D) Pnma, 91.8 Å³ per formula unit, energy above the lowest 26 meV/atom; a = 7.414 Å, b = 6.445 Å, c = 7.680 Å
   Na: 6 O at 2.22–2.36 Å
   Ti: 6 O at 1.70–2.22 Å
   P: 4 O at 1.53–1.55 Å
   O: 0 to 1 P at 1.53–1.55 Å, 1 to 2 Ti at 1.70–2.22 Å, 0 to 2 Na at 2.22–2.36 Å

---

# Relaxed crystal structures (±3 kJ/mol per atom)

Na8MgTi2O8
Space group C2/m (No. 12), 38 atoms in the conventional cell
Cell: a = 11.355 Å, b = 9.237 Å, c = 5.989 Å, β = 108.14 °
Na ×4 at 0.0000 0.8380 0.0000; neighbours 4 O at 2.33 Å
Na ×4 at 0.0000 0.8593 0.5000; neighbours 4 O at 2.45–2.60 Å
Na ×8 at 0.7622 0.6484 0.2232; neighbours 4 O at 2.28–2.58 Å
Mg ×2 at 0.0000 0.5000 0.0000; neighbours 4 O at 2.08 Å
Ti ×4 at 0.7505 0.5000 0.7524; neighbours 4 O at 1.80–1.84 Å
O ×8 at 0.1442 0.6485 0.1092; neighbours 1 Ti at 1.84 Å, 1 Mg at 2.08 Å, 3 Na at 2.28–2.53 Å
O ×4 at 0.6696 0.5000 0.4375; neighbours 1 Ti at 1.82 Å, 4 Na at 2.34–2.45 Å
O ×4 at 0.3758 0.5000 0.1249; neighbours 1 Ti at 1.80 Å, 6 Na at 2.33–2.60 Å
Volume 298.5 Å³ per formula unit, formation energy -3827 kJ/mol

Na2MgTiO3
Space group Cm (No. 8), 14 atoms in the conventional cell
Cell: a = 11.447 Å, b = 3.018 Å, c = 5.557 Å, β = 112.61 °
Na ×2 at 0.9210 0.5000 0.3679; neighbours 4 O at 2.28–2.43 Å
Na ×2 at 0.7027 0.0000 0.8948; neighbours 5 O at 2.29–2.61 Å
Mg ×2 at 0.6546 0.5000 0.3990; neighbours 4 O at 2.03–2.10 Å
Ti ×2 at 0.9617 0.0000 0.8550; neighbours 5 O at 1.85–2.19 Å
O ×2 at 0.8284 0.5000 0.6942; neighbours 1 Mg at 2.03 Å, 2 Ti at 2.09 Å, 3 Na at 2.43–2.61 Å
O ×2 at 0.5606 0.0000 0.1470; neighbours 2 Mg at 2.06 Å, 2 Ti at 2.19 Å, 2 Na at 2.36–2.52 Å
O ×2 at 0.5553 0.5000 0.6473; neighbours 1 Ti at 1.85 Å, 1 Mg at 2.10 Å, 4 Na at 2.28 Å
Volume 88.6 Å³ per formula unit, formation energy -1411 kJ/mol